# Relaxed crystal structure (calculated, ±5 kJ/mol per atom)

CaAg
Space group Cmcm (No. 63), 8 atoms in the conventional cell
Cell: a = 4.061 Å, b = 11.329 Å, c = 4.618 Å
Ca ×4 at 0.5000 0.6422 0.2500; neighbours 7 Ag at 3.17–3.21 Å, 8 Ca at 3.93–4.06 Å
Ag ×4 at 0.5000 0.9256 0.2500; neighbours 2 Ag at 2.86 Å, 7 Ca at 3.17–3.21 Å
Volume 53.1 Å³ per formula unit, formation energy -48 kJ/mol

* * *

# Relaxed crystal structures

CaAg2
Space group Imma (No. 74), 12 atoms in the conventional cell
Cell: a = 4.679 Å, b = 7.217 Å, c = 8.099 Å
Ca ×4 at 0.5000 0.2500 0.0450
Ag ×8 at 0.5000 0.9495 0.3372
Volume 68.4 Å³ per formula unit, formation energy -63 kJ/mol

CaCeAg2
Space group Fm-3m (No. 225), 16 atoms in the conventional cell
Cell: a = 7.420 Å
Ca ×4 at 0.5000 0.0000 0.0000
Ce ×4 at 0.0000 0.5000 0.5000
Ag ×8 at 0.7500 0.7500 0.7500
Volume 102.1 Å³ per formula unit, formation energy -87 kJ/mol
Same arrangement of atoms: LuCdHg2, SrCeHg2, Be2PtCu, CaMgCd2

AgCaF5
Space group P-1 (No. 2), 14 atoms in the conventional cell
Cell: a = 5.587 Å, b = 5.827 Å, c = 7.890 Å, α = 107.37 °, β = 95.67 °, γ = 110.28 °
Ca ×2 at 0.4658 0.7347 0.2674
Ag ×1 at 0.0000 0.0000 0.0000
Ag ×1 at 0.0000 0.5000 0.5000
F ×2 at 0.8862 0.6059 0.7372
F ×2 at 0.2466 0.3815 0.6198
F ×2 at 0.7860 0.1220 0.8813
F ×2 at 0.3069 0.2511 0.9675
F ×2 at 0.3074 0.8451 0.5428
Volume 112.0 Å³ per formula unit, formation energy -1537 kJ/mol

AgCaF5
Space group P-1 (No. 2), 28 atoms in the conventional cell
Cell: a = 5.342 Å, b = 7.957 Å, c = 10.523 Å, α = 94.50 °, β = 92.36 °, γ = 107.55 °
Ca ×2 at 0.7317 0.2688 0.0116
Ca ×2 at 0.7934 0.2681 0.5116
Ag ×2 at 0.2685 0.3882 0.7564
Ag ×2 at 0.2288 0.1134 0.2523
F ×2 at 0.0058 0.4412 0.8809
F ×2 at 0.4996 0.0736 0.3615
F ×2 at 0.1351 0.5077 0.6119
F ×2 at 0.3494 0.0131 0.1035
F ×2 at 0.1258 0.2179 0.4002
F ×2 at 0.3739 0.2552 0.8924
F ×2 at 0.9526 0.1529 0.1516
F ×2 at 0.5430 0.3517 0.6425
F ×2 at 0.9975 0.1683 0.6668
F ×2 at 0.5030 0.3757 0.1571
Volume 106.0 Å³ per formula unit, formation energy -1537 kJ/mol

AgCa3Hf3F20
Space group P6_3/m (No. 176), 54 atoms in the conventional cell
Cell: a = 10.558 Å, c = 8.395 Å
Ca ×6 at 0.1641 0.4331 0.2500
Hf ×6 at 0.7225 0.1378 0.2500
Ag ×2 at 0.0000 0.0000 0.2500
F ×12 at 0.7190 0.1448 0.4858
F ×6 at 0.9426 0.2253 0.2500
F ×6 at 0.2000 0.2327 0.2500
F ×2 at 0.3333 0.6667 0.2500
F ×6 at 0.5511 0.1849 0.2500
F ×6 at 0.4134 0.4719 0.2500
F ×2 at 0.0000 0.0000 0.5000
Volume 405.2 Å³ per formula unit, formation energy -9875 kJ/mol
Same arrangement of atoms: AgHg3Zr3F20, AgHg3Hf3F20

Ca2AgGa
Space group Amm2 (No. 38), 8 atoms in the conventional cell
Cell: a = 4.627 Å, b = 4.009 Å, c = 11.358 Å
Ca ×2 at 0.0000 0.0000 0.9776
Ca ×2 at 0.5000 0.5000 0.7699
Ga ×2 at 0.0000 0.0000 0.6921
Ag ×2 at 0.5000 0.5000 0.0604
Volume 105.3 Å³ per formula unit, formation energy -123 kJ/mol